Crystal structures (calculated, ±0.05 eV/atom)

### Li4Cu3Mn2Sn3O16
Space group P1 (No. 1), 28 atoms in the conventional cell
Cell: a = 5.926 Å, b = 5.977 Å, c = 9.248 Å, α = 89.17 °, β = 89.87 °, γ = 60.35 °
Li ×1 at 0.3384 0.3349 0.8824; neighbours 4 O at 1.89–2.04 Å
Li ×1 at 0.1227 0.1002 0.9659; neighbours 6 O at 1.81–2.43 Å
Li ×1 at 0.0143 0.0153 0.4968; neighbours 4 O at 1.76–2.04 Å
Li ×1 at 0.6554 0.6674 0.4019; neighbours 4 O at 1.90–2.03 Å
Mn ×1 at 0.3234 0.3359 0.4895; neighbours 6 O at 1.88–2.01 Å
Mn ×1 at 0.6579 0.6454 0.9840; neighbours 6 O at 1.85–1.98 Å
Cu ×1 at 0.1414 0.1831 0.2223; neighbours 6 O at 1.89–2.38 Å
Cu ×1 at 0.8276 0.3378 0.7123; neighbours 6 O at 1.93–2.06 Å
Cu ×1 at 0.3413 0.8231 0.7140; neighbours 6 O at 1.92–2.11 Å
Sn ×1 at 0.6504 0.1533 0.2055; neighbours 6 O at 2.01–2.10 Å
Sn ×1 at 0.1636 0.6571 0.2058; neighbours 6 O at 2.01–2.08 Å
Sn ×1 at 0.8316 0.8288 0.7156; neighbours 6 O at 2.01–2.10 Å
O ×1 at 0.6641 0.1689 0.5956; neighbours 1 Mn at 2.01 Å, 1 Li at 2.03 Å, 1 Cu at 2.03 Å, 1 Sn at 2.07 Å
O ×1 at 0.4812 0.4691 0.3446; neighbours 1 Li at 2.00 Å, 1 Mn at 2.00 Å, 2 Sn at 2.08–2.10 Å
O ×1 at 0.3108 0.3211 0.0947; neighbours 1 Cu at 1.97 Å, 2 Li at 1.97–2.43 Å, 2 Sn at 2.02–2.04 Å
O ×1 at 0.9946 0.9956 0.3082; neighbours 1 Li at 1.76 Å, 1 Cu at 1.89 Å, 2 Sn at 2.01 Å
O ×1 at 0.0069 0.0025 0.8109; neighbours 1 Li at 1.81 Å, 2 Cu at 1.95 Å, 1 Sn at 2.01 Å
O ×1 at 0.1742 0.6640 0.5984; neighbours 1 Mn at 1.99 Å, 1 Cu at 2.00 Å, 1 Li at 2.04 Å, 1 Sn at 2.08 Å
O ×1 at 0.4560 0.0504 0.3558; neighbours 1 Mn at 1.95 Å, 1 Li at 2.03 Å, 1 Cu at 2.04 Å, 1 Sn at 2.08 Å
O ×1 at 0.0333 0.5032 0.3665; neighbours 1 Mn at 1.88 Å, 1 Li at 1.98 Å, 1 Sn at 2.08 Å, 1 Cu at 2.17 Å
O ×1 at 0.8127 0.8092 0.1016; neighbours 1 Mn at 1.98 Å, 2 Sn at 2.04 Å
O ×1 at 0.1722 0.1777 0.6007; neighbours 1 Mn at 1.89 Å, 1 Li at 1.92 Å, 2 Cu at 2.06–2.11 Å
O ×1 at 0.9571 0.5057 0.8524; neighbours 1 Mn at 1.97 Å, 2 Li at 1.98–2.35 Å, 1 Cu at 2.02 Å, 1 Sn at 2.10 Å
O ×1 at 0.5124 0.9477 0.8540; neighbours 1 Mn at 1.96 Å, 1 Cu at 2.01 Å, 2 Li at 2.04–2.27 Å, 1 Sn at 2.10 Å
O ×1 at 0.6604 0.6621 0.6069; neighbours 1 Li at 1.90 Å, 2 Cu at 1.92 Å, 1 Sn at 2.02 Å
O ×1 at 0.8233 0.3277 0.0910; neighbours 1 Mn at 1.91 Å, 1 Li at 2.00 Å, 1 Cu at 2.04 Å, 1 Sn at 2.07 Å
O ×1 at 0.5240 0.5123 0.8459; neighbours 1 Mn at 1.88 Å, 1 Li at 1.89 Å, 2 Cu at 2.01 Å
O ×1 at 0.3491 0.7997 0.0848; neighbours 1 Mn at 1.85 Å, 1 Li at 1.95 Å, 1 Sn at 2.02 Å, 1 Cu at 2.38 Å
Volume 284.6 Å³ per formula unit, formation energy -1.637 eV/atom

### Lu2Co12P7
Space group P-6 (No. 174), 21 atoms in the conventional cell
Cell: a = 8.959 Å, c = 3.549 Å
Lu ×1 at 0.0000 0.0000 0.0000; neighbours 6 P at 2.81 Å, 12 Co at 2.92–3.17 Å, 2 Lu at 3.55 Å
Lu ×1 at 0.6667 0.3333 0.5000; neighbours 6 P at 2.79 Å, 12 Co at 2.89–3.36 Å, 2 Lu at 3.55 Å
Co ×3 at 0.3938 0.2915 0.0000; neighbours 4 P at 2.21–2.29 Å, 5 Co at 2.51–2.69 Å, 3 Lu at 2.89–3.17 Å
Co ×3 at 0.6081 0.7852 0.0000; neighbours 4 P at 2.14–2.26 Å, 7 Co at 2.51–2.68 Å, 1 Lu at 3.05 Å
Co ×3 at 0.7701 0.7202 0.5000; neighbours 4 P at 2.22–2.28 Å, 5 Co at 2.54–2.60 Å, 3 Lu at 2.92–3.11 Å
Co ×3 at 0.4354 0.5349 0.5000; neighbours 5 P at 2.24–2.54 Å, 9 Co at 2.60–3.15 Å, 1 Lu at 3.36 Å
P ×3 at 0.6259 0.5503 0.0000; neighbours 7 Co at 2.19–2.42 Å, 2 Lu at 2.79 Å
P ×3 at 0.7387 0.9571 0.5000; neighbours 7 Co at 2.22–2.29 Å, 2 Lu at 2.81 Å
P ×1 at 0.3333 0.6667 0.0000; neighbours 9 Co at 2.14–2.54 Å
Volume 246.7 Å³ per formula unit, formation energy -0.818 eV/atom


Na2CoH12P4O18
Space group P-1 (No. 2), 74 atoms in the conventional cell
Cell: a = 7.859 Å, b = 9.045 Å, c = 11.521 Å, α = 90.49 °, β = 91.15 °, γ = 112.65 °
Na ×2 at 0.0190 0.5532 0.7466; neighbours 6 O at 2.28–2.65 Å
Na ×2 at 0.7539 0.0930 0.7507; neighbours 6 O at 2.29–2.45 Å
Co ×2 at 0.4763 0.7366 0.7506; neighbours 6 O at 2.08–2.11 Å
P ×2 at 0.7022 0.8395 0.0012; neighbours 4 O at 1.49–1.60 Å
P ×2 at 0.3015 0.1666 0.4947; neighbours 4 O at 1.49–1.60 Å
P ×2 at 0.3010 0.6433 0.4892; neighbours 4 O at 1.50–1.61 Å
P ×2 at 0.6951 0.3511 0.9902; neighbours 4 O at 1.50–1.61 Å
H ×2 at 0.8356 0.6697 0.9835; neighbours 1 O at 1.00 Å
H ×2 at 0.1580 0.3270 0.4853; neighbours 1 O at 1.00 Å
H ×2 at 0.2565 0.8696 0.4908; neighbours 1 O at 1.01 Å
H ×2 at 0.7508 0.1322 0.9952; neighbours 1 O at 1.00 Å
H ×2 at 0.3742 0.9766 0.8144; neighbours 1 O at 0.98 Å
H ×2 at 0.6307 0.0253 0.3205; neighbours 1 O at 0.98 Å
H ×2 at 0.6257 0.5291 0.8177; neighbours 1 O at 0.97 Å
H ×2 at 0.3803 0.4709 0.3153; neighbours 1 O at 0.97 Å
H ×2 at 0.8960 0.8219 0.7277; neighbours 1 O at 0.97 Å
H ×2 at 0.1108 0.2883 0.8172; neighbours 1 O at 0.97 Å
H ×2 at 0.8939 0.7166 0.3179; neighbours 1 O at 0.97 Å
H ×2 at 0.0556 0.8770 0.8187; neighbours 1 O at 0.97 Å
O ×2 at 0.8516 0.7697 0.0287; neighbours 1 H at 1.00 Å, 1 P at 1.56 Å
O ×2 at 0.1503 0.2299 0.5295; neighbours 1 H at 1.00 Å, 1 P at 1.56 Å
O ×2 at 0.7453 0.9869 0.0753; neighbours 1 P at 1.50 Å
O ×2 at 0.2770 0.0201 0.5616; neighbours 1 P at 1.49 Å
O ×2 at 0.6793 0.8619 0.8744; neighbours 1 P at 1.49 Å, 1 Co at 2.09 Å, 1 Na at 2.43 Å
O ×2 at 0.3084 0.1500 0.3651; neighbours 1 P at 1.50 Å, 1 Co at 2.11 Å, 1 Na at 2.44 Å
O ×2 at 0.2020 0.4937 0.4186; neighbours 1 P at 1.50 Å, 1 Na at 2.47 Å
O ×2 at 0.7908 0.4991 0.9222; neighbours 1 P at 1.50 Å, 1 Na at 2.65 Å
O ×2 at 0.2525 0.7807 0.4357; neighbours 1 H at 1.01 Å, 1 P at 1.56 Å, 1 Na at 2.45 Å
O ×2 at 0.7466 0.2136 0.9382; neighbours 1 H at 1.00 Å, 1 P at 1.57 Å, 1 Na at 2.42 Å
O ×2 at 0.2805 0.6367 0.6182; neighbours 1 P at 1.50 Å, 1 Co at 2.08 Å, 1 Na at 2.44 Å
O ×2 at 0.7172 0.3597 0.1197; neighbours 1 P at 1.50 Å, 1 Co at 2.10 Å, 1 Na at 2.43 Å
O ×2 at 0.5145 0.6886 0.4615; neighbours 2 P at 1.60 Å
O ×2 at 0.4808 0.3003 0.9552; neighbours 2 P at 1.60 Å
O ×2 at 0.4345 0.9537 0.7471; neighbours 2 H at 0.98 Å, 1 Co at 2.11 Å, 1 Na at 2.33 Å
O ×2 at 0.5525 0.5407 0.7517; neighbours 2 H at 0.97 Å, 1 Co at 2.08 Å
O ×2 at 0.9955 0.7962 0.7598; neighbours 2 H at 0.97 Å, 1 Na at 2.28 Å
O ×2 at 0.9596 0.7043 0.2507; neighbours 2 H at 0.97 Å, 2 Na at 2.29–2.40 Å
Volume 377.7 Å³ per formula unit, formation energy -1.798 eV/atom

NiO2
Space group P3m1 (No. 156), 36 atoms in the conventional cell
Cell: a = 5.561 Å, c = 13.705 Å
Ni ×3 at 0.1690 0.8310 0.8334; neighbours 6 O at 1.83–1.90 Å
Ni ×3 at 0.8353 0.1647 0.4979; neighbours 6 O at 1.83–1.90 Å
Ni ×1 at 0.6667 0.3333 0.3336; neighbours 6 O at 1.86 Å
Ni ×1 at 0.6667 0.3333 0.7103; neighbours 4 O at 1.83–1.92 Å
Ni ×3 at 0.5003 0.4997 0.1683; neighbours 6 O at 1.86 Å
Ni ×1 at 0.0000 0.0000 0.0470; neighbours 4 O at 1.83–1.94 Å
O ×3 at 0.4845 0.5155 0.9072; neighbours 2 Ni at 1.83 Å
O ×1 at 0.3333 0.6667 0.7632; neighbours 3 Ni at 1.85 Å
O ×3 at 0.1516 0.8484 0.5714; neighbours 2 Ni at 1.83 Å
O ×3 at 0.3142 0.1571 0.7593; neighbours 3 Ni at 1.83–1.87 Å
O ×1 at 0.0000 0.0000 0.4277; neighbours 3 Ni at 1.86 Å
O ×1 at 0.0000 0.0000 0.9055; neighbours 4 Ni at 1.90–1.94 Å
O ×3 at 0.8168 0.1832 0.2464; neighbours 3 Ni at 1.87 Å
O ×3 at 0.9663 0.4832 0.4193; neighbours 3 Ni at 1.86–1.88 Å
O ×1 at 0.6667 0.3333 0.0987; neighbours 3 Ni at 1.87 Å
O ×1 at 0.6667 0.3333 0.5700; neighbours 4 Ni at 1.90–1.92 Å
O ×3 at 0.6449 0.8225 0.0940; neighbours 3 Ni at 1.83–1.86 Å
O ×1 at 0.3333 0.6667 0.2377; neighbours 3 Ni at 1.87 Å
Volume 30.6 Å³ per formula unit, formation energy -0.633 eV/atom

KCdN
Space group Pnma (No. 62), 12 atoms in the conventional cell
Cell: a = 7.309 Å, b = 4.092 Å, c = 6.791 Å
K ×4 at 0.5306 0.2500 0.3485; neighbours 6 N at 2.78–3.48 Å
Cd ×4 at 0.6468 0.2500 0.9204; neighbours 4 N at 2.39–2.45 Å
N ×4 at 0.8213 0.2500 0.6125; neighbours 4 Cd at 2.39–2.45 Å, 6 K at 2.78–3.48 Å
Volume 50.8 Å³ per formula unit, formation energy 0.404 eV/atom

Sc2Ir5B2Si
Space group P4/mbm (No. 127), 20 atoms in the conventional cell
Cell: a = 9.125 Å, c = 3.116 Å
Sc ×4 at 0.6752 0.1752 0.0000; neighbours 3 B at 2.60–2.77 Å, 10 Ir at 2.75–2.92 Å, 2 Sc at 3.12 Å, 2 Si at 3.37 Å
Si ×2 at 0.5000 0.5000 0.0000; neighbours 8 Ir at 2.56 Å, 4 Sc at 3.37 Å
B ×4 at 0.8765 0.3765 0.0000; neighbours 6 Ir at 2.22 Å, 3 Sc at 2.60–2.77 Å
Ir ×2 at 0.5000 0.0000 0.5000; neighbours 4 B at 2.23 Å, 6 Ir at 2.71–3.12 Å, 4 Sc at 2.75 Å
Ir ×8 at 0.7883 0.9300 0.5000; neighbours 2 B at 2.22 Å, 2 Si at 2.56 Å, 6 Ir at 2.71–3.12 Å, 4 Sc at 2.82–2.92 Å
Volume 129.7 Å³ per formula unit, formation energy -0.839 eV/atom

CePd
Space group Cmcm (No. 63), 8 atoms in the conventional cell
Cell: a = 3.887 Å, b = 10.979 Å, c = 4.536 Å
Ce ×4 at 0.0000 0.6369 0.2500; neighbours 7 Pd at 3.04–3.13 Å, 10 Ce at 3.77–4.54 Å
Pd ×4 at 0.0000 0.9140 0.2500; neighbours 2 Pd at 2.95 Å, 7 Ce at 3.04–3.13 Å
Volume 48.4 Å³ per formula unit, formation energy -0.825 eV/atom

Mg2MnGa3S8
Space group C2/m (No. 12), 28 atoms in the conventional cell
Cell: a = 12.739 Å, b = 7.132 Å, c = 7.123 Å, β = 123.63 °
Mg ×4 at 0.8765 0.0000 0.1231; neighbours 4 S at 2.40–2.43 Å
Mn ×2 at 0.0000 0.5000 0.0000; neighbours 6 S at 2.38–2.64 Å
Ga ×4 at 0.7500 0.7500 0.5000; neighbours 6 S at 2.40–2.51 Å
Ga ×2 at 0.0000 0.5000 0.5000; neighbours 6 S at 2.45–2.48 Å
S ×8 at 0.0136 0.7277 0.2575; neighbours 1 Mn at 2.38 Å, 1 Mg at 2.43 Å, 2 Ga at 2.45–2.51 Å
S ×4 at 0.7521 0.5000 0.7279; neighbours 1 Mg at 2.40 Å, 2 Ga at 2.40 Å, 1 Mn at 2.64 Å
S ×4 at 0.7664 0.5000 0.2829; neighbours 1 Mg at 2.42 Å, 3 Ga at 2.44–2.48 Å
Volume 269.5 Å³ per formula unit, formation energy -1.019 eV/atom